# Crystal structure (calculated, from a machine-learned potential, ±0.7 kcal/mol per atom)

LiNi2OF3
Space group Pnma (No. 62), 28 atoms in the conventional cell
Cell: a = 5.986 Å, b = 5.882 Å, c = 8.473 Å
Li ×4 at 0.5257 0.7500 0.8936; neighbours 1 O at 1.88 Å, 3 F at 1.97 Å
Ni ×4 at 0.0000 0.5000 0.0000; neighbours 2 O at 1.94 Å, 4 F at 2.10–2.12 Å
Ni ×4 at 0.7458 0.2500 0.7389; neighbours 1 O at 1.92 Å, 5 F at 2.05 Å
O ×4 at 0.7894 0.7500 0.0142; neighbours 1 Li at 1.88 Å, 3 Ni at 1.92–1.94 Å
F ×4 at 0.2490 0.7500 0.0197; neighbours 1 Li at 1.97 Å, 3 Ni at 2.05–2.10 Å
F ×8 at 0.4945 0.0120 0.7501; neighbours 1 Li at 1.97 Å, 3 Ni at 2.05–2.12 Å
Volume 74.6 Å³ per formula unit, formation energy -343 kcal/mol

---

# Crystal structures

Li4Fe4V5O18
Space group Pbam (No. 55), 62 atoms in the conventional cell
Cell: a = 8.875 Å, b = 24.945 Å, c = 2.899 Å
Li ×4; neighbours 5 O at 2.05–2.31 Å
Li ×4; neighbours 5 O at 2.05–2.30 Å
V ×2; neighbours 6 O at 1.86–1.98 Å
V ×4; neighbours 6 O at 1.84–2.09 Å
V ×4; neighbours 6 O at 1.83–1.98 Å
Fe ×4; neighbours 5 O at 1.90–1.98 Å
Fe ×4; neighbours 6 O at 1.97–2.06 Å
O ×4; neighbours 1 V at 1.86 Å, 2 Fe at 1.98 Å
O ×4; neighbours 2 V at 1.89 Å, 2 Li at 2.13 Å
O ×4; neighbours 3 V at 1.90–2.09 Å, 2 Li at 2.05 Å
O ×4; neighbours 3 Fe at 1.97 Å, 2 Li at 2.18 Å
O ×4; neighbours 1 Fe at 1.90 Å, 2 V at 1.93 Å
O ×4; neighbours 2 V at 1.98 Å, 2 Li at 2.05 Å, 1 Fe at 2.06 Å
O ×4; neighbours 1 V at 1.83 Å, 2 Fe at 1.98 Å
O ×4; neighbours 3 V at 1.84–1.98 Å
O ×4; neighbours 1 V at 1.87 Å, 2 Fe at 2.00 Å, 2 Li at 2.30 Å
Volume 320.9 Å³ per formula unit, formation energy -1538 kcal/mol

LiCuTa2O6
Space group R32 (No. 155), 30 atoms in the conventional cell
Cell: a = 5.197 Å, c = 13.770 Å
Li ×3; neighbours 3 O at 1.96 Å
Ta ×6; neighbours 6 O at 1.98 Å
Cu ×3; neighbours 3 O at 2.03 Å
O ×9; neighbours 2 Ta at 1.98 Å, 1 Cu at 2.03 Å
O ×9; neighbours 1 Li at 1.96 Å, 2 Ta at 1.98 Å
Volume 107.4 Å³ per formula unit, formation energy -602 kcal/mol

Na6GaNb3Si6O24
Space group P1 (No. 1), 120 atoms in the conventional cell
Cell: a = 8.891 Å, b = 8.894 Å, c = 21.787 Å, α = 89.88 °, β = 89.91 °, γ = 60.01 °
Na: neighbours 6 to 8 O at 2.32–3.05 Å
Nb: neighbours 6 O at 1.87–2.06 Å
Ga: neighbours 6 O at 1.90–2.07 Å
Si: neighbours 4 O at 1.58–1.66 Å
O: neighbours 1 Si at 1.58–1.66 Å, 0 to 1 Ga at 1.90–2.07 Å, 0 to 3 Na at 2.32–3.05 Å, 0 to 1 Nb at 1.87–2.06 Å
Volume 497.4 Å³ per formula unit, formation energy -2592 kcal/mol